## Crystal structures (computed, from a machine-learned potential, ±0.03 eV per atom)

Na10Hf4Ti4Si9S3O48
Space group P1 (No. 1), 234 atoms in the conventional cell
Cell: a = 8.863 Å, b = 15.343 Å, c = 22.132 Å, α = 90.72 °, β = 90.02 °, γ = 90.19 °
Na: neighbours 5 to 8 O at 2.25–3.03 Å
Hf: neighbours 6 O at 1.94–2.33 Å
Ti: neighbours 6 O at 1.78–2.40 Å
Si: neighbours 4 O at 1.59–1.65 Å
S: neighbours 4 O at 1.44–1.49 Å
O: neighbours 0 to 1 S at 1.44–1.49 Å, 0 to 1 Hf at 1.94–2.33 Å, 0 to 3 Na at 2.25–3.03 Å, 0 to 1 Ti at 1.78–2.40 Å, 0 to 1 Si at 1.59–1.65 Å
Volume 1003.2 Å³ per formula unit, formation energy -223.39 eV per formula unit

Na6Hf2Ti2Si5SO24
Space group P1 (No. 1), 120 atoms in the conventional cell
Cell: a = 8.886 Å, b = 8.905 Å, c = 22.099 Å, α = 89.64 °, β = 89.80 °, γ = 60.08 °
Na: neighbours 5 to 8 O at 2.25–3.04 Å
Hf: neighbours 6 O at 1.95–2.30 Å
Ti: neighbours 6 O at 1.79–2.42 Å
Si: neighbours 4 O at 1.60–1.66 Å
S: neighbours 4 O at 1.44–1.49 Å
O: neighbours 0 to 1 Si at 1.60–1.66 Å, 0 to 1 Hf at 1.95–2.30 Å, 0 to 3 Na at 2.25–3.04 Å, 0 to 1 Ti at 1.79–2.42 Å, 0 to 1 S at 1.44–1.49 Å
Volume 505.2 Å³ per formula unit, formation energy -116.80 eV per formula unit

Na2Hf4Ti4Si5S7O48
Space group P1 (No. 1), 210 atoms in the conventional cell
Cell: a = 8.714 Å, b = 15.115 Å, c = 22.166 Å, α = 89.67 °, β = 89.96 °, γ = 89.96 °
Na: neighbours 5 to 6 O at 2.30–2.81 Å
Hf: neighbours 6 O at 1.87–2.23 Å
Ti: neighbours 6 O at 1.71–2.26 Å
Si: neighbours 4 O at 1.57–1.68 Å
S: neighbours 4 O at 1.44–1.50 Å
O: neighbours 0 to 1 Si at 1.57–1.68 Å, 0 to 1 Ti at 1.71–2.26 Å, 0 to 1 S at 1.44–1.50 Å, 0 to 1 Hf at 1.87–2.23 Å, 0 to 1 Na at 2.30–2.81 Å
Volume 973.2 Å³ per formula unit, formation energy -181.17 eV per formula unit

Na2HfTiSi2SO12
Space group P1 (No. 1), 114 atoms in the conventional cell
Cell: a = 8.805 Å, b = 8.829 Å, c = 22.053 Å, α = 89.78 °, β = 89.50 °, γ = 60.19 °
Na: neighbours 6 to 7 O at 2.27–2.99 Å
Hf: neighbours 6 O at 1.95–2.22 Å
Ti: neighbours 6 O at 1.81–2.19 Å
Si: neighbours 4 O at 1.59–1.64 Å
S: neighbours 4 O at 1.45–1.49 Å
O: neighbours 0 to 1 S at 1.45–1.49 Å, 0 to 1 Ti at 1.81–2.19 Å, 0 to 1 Si at 1.59–1.64 Å, 0 to 2 Na at 2.27–2.99 Å, 0 to 1 Hf at 1.95–2.22 Å
Volume 247.9 Å³ per formula unit, formation energy -53.21 eV per formula unit

Na5Y3HfSi3S3O24
Space group P1 (No. 1), 117 atoms in the conventional cell
Cell: a = 9.044 Å, b = 9.053 Å, c = 22.954 Å, α = 90.36 °, β = 90.38 °, γ = 119.90 °
Na: neighbours 4 to 8 O at 2.21–3.04 Å
Y: neighbours 6 to 8 O at 2.11–2.92 Å
Hf: neighbours 6 O at 1.95–2.25 Å
Si: neighbours 4 O at 1.59–1.69 Å
S: neighbours 4 O at 1.45–1.50 Å
O: neighbours 0 to 1 S at 1.45–1.50 Å, 0 to 3 Na at 2.21–3.04 Å, 0 to 2 Y at 2.11–2.92 Å, 0 to 1 Si at 1.59–1.69 Å, 0 to 1 Hf at 1.95–2.25 Å
Volume 543.0 Å³ per formula unit, formation energy -107.65 eV per formula unit

NaYHfSiS2O12
Space group Cc (No. 9), 216 atoms in the conventional cell
Cell: a = 15.655 Å, b = 8.961 Å, c = 23.335 Å, β = 90.46 °
Na ×4 at 0.0230 0.8479 0.4914; neighbours 5 O at 2.32–2.95 Å
Na ×4 at 0.1776 0.3280 0.8196; neighbours 6 O at 2.27–3.04 Å
Na ×4 at 0.4003 0.0941 0.1594; neighbours 5 O at 2.27–3.05 Å
Y ×4 at 0.4970 0.5007 0.6417; neighbours 6 O at 2.13–2.28 Å
Y ×4 at 0.1563 0.4962 0.9741; neighbours 6 O at 2.08–2.32 Å
Y ×4 at 0.3323 0.0017 0.3109; neighbours 6 O at 2.12–2.28 Å
Hf ×4 at 0.0063 0.9925 0.3532; neighbours 6 O at 1.93–2.19 Å
Hf ×4 at 0.1590 0.4959 0.6855; neighbours 6 O at 1.92–2.24 Å
Hf ×4 at 0.3328 0.0062 0.0204; neighbours 6 O at 1.96–2.15 Å
Si ×4 at 0.0048 0.7122 0.2483; neighbours 4 O at 1.59–1.65 Å
Si ×4 at 0.0141 0.6312 0.5807; neighbours 4 O at 1.60–1.65 Å
Si ×4 at 0.1852 0.1332 0.9150; neighbours 4 O at 1.59–1.66 Å
S ×4 at 0.3520 0.6258 0.2500; neighbours 4 O at 1.45–1.48 Å
S ×4 at 0.1368 0.1607 0.2525; neighbours 4 O at 1.45–1.49 Å
S ×4 at 0.1772 0.2127 0.5845; neighbours 4 O at 1.44–1.49 Å
S ×4 at 0.3013 0.6521 0.5855; neighbours 4 O at 1.44–1.49 Å
S ×4 at 0.3434 0.7148 0.9204; neighbours 4 O at 1.44–1.49 Å
S ×4 at 0.4670 0.1654 0.9195; neighbours 4 O at 1.45–1.48 Å
O ×4 at 0.0222 0.8214 0.3040; neighbours 1 Si at 1.65 Å, 1 Hf at 1.93 Å, 1 Na at 2.80 Å
O ×4 at 0.3986 0.5555 0.2980; neighbours 1 S at 1.47 Å, 1 Hf at 2.19 Å
O ×4 at 0.0871 0.1367 0.3057; neighbours 1 S at 1.49 Å, 1 Hf at 2.13 Å
O ×4 at 0.4830 0.7002 0.6905; neighbours 1 Si at 1.59 Å, 1 Y at 2.13 Å, 1 Na at 2.36 Å
O ×4 at 0.0935 0.9104 0.7047; neighbours 1 S at 1.45 Å, 1 Y at 2.25 Å
O ×4 at 0.3976 0.3903 0.6966; neighbours 1 S at 1.45 Å, 1 Y at 2.25 Å
O ×4 at 0.1944 0.3071 0.6356; neighbours 1 S at 1.49 Å, 1 Hf at 2.13 Å
O ×4 at 0.0698 0.5581 0.6342; neighbours 1 Si at 1.65 Å, 1 Hf at 1.92 Å, 1 Na at 3.05 Å
O ×4 at 0.2581 0.6217 0.6402; neighbours 1 S at 1.48 Å, 1 Hf at 2.20 Å
O ×4 at 0.1542 0.6955 0.0359; neighbours 1 S at 1.44 Å, 1 Y at 2.30 Å
O ×4 at 0.2538 0.4074 0.0374; neighbours 1 S at 1.44 Å, 1 Y at 2.26 Å
O ×4 at 0.0606 0.3907 0.0205; neighbours 1 Si at 1.60 Å, 1 Y at 2.08 Å, 1 Na at 2.32 Å
O ×4 at 0.3641 0.8184 0.9685; neighbours 1 S at 1.49 Å, 1 Hf at 2.13 Å, 1 Na at 2.95 Å
O ×4 at 0.2380 0.0690 0.9703; neighbours 1 Si at 1.63 Å, 1 Hf at 1.96 Å
O ×4 at 0.4207 0.1403 0.9739; neighbours 1 S at 1.48 Å, 1 Hf at 2.13 Å
O ×4 at 0.3220 0.2036 0.3687; neighbours 1 S at 1.45 Å, 1 Y at 2.26 Å
O ×4 at 0.4321 0.9324 0.3755; neighbours 1 S at 1.45 Å, 1 Y at 2.25 Å
O ×4 at 0.2324 0.8935 0.3558; neighbours 1 Si at 1.59 Å, 1 Y at 2.12 Å, 1 Na at 2.32 Å
O ×4 at 0.4225 0.3733 0.4113; neighbours 1 S at 1.49 Å, 1 Hf at 2.17 Å, 1 Na at 2.44 Å
O ×4 at 0.4551 0.6775 0.4031; neighbours 1 S at 1.47 Å, 1 Hf at 2.18 Å
O ×4 at 0.0917 0.9533 0.4129; neighbours 1 Si at 1.66 Å, 1 Hf at 1.95 Å, 1 Na at 2.33 Å
O ×4 at 0.1101 0.1052 0.5964; neighbours 1 S at 1.45 Å, 1 Y at 2.27 Å
O ×4 at 0.0003 0.8071 0.5886; neighbours 1 Si at 1.60 Å, 1 Y at 2.13 Å, 1 Na at 2.33 Å
O ×4 at 0.3876 0.5917 0.5865; neighbours 1 S at 1.45 Å, 1 Y at 2.28 Å
O ×4 at 0.0966 0.3744 0.7402; neighbours 1 Si at 1.65 Å, 1 Hf at 1.95 Å, 1 Na at 2.27 Å
O ×4 at 0.1414 0.6767 0.7432; neighbours 1 S at 1.47 Å, 1 Hf at 2.13 Å
O ×4 at 0.2674 0.4474 0.7457; neighbours 1 S at 1.48 Å, 1 Hf at 2.24 Å, 1 Na at 2.48 Å
O ×4 at 0.2745 0.6164 0.9364; neighbours 1 S at 1.44 Å, 1 Y at 2.32 Å
O ×4 at 0.1658 0.3095 0.9193; neighbours 1 Si at 1.61 Å, 1 Y at 2.11 Å, 1 Na at 2.34 Å
O ×4 at 0.0577 0.6362 0.9273; neighbours 1 S at 1.45 Å, 1 Y at 2.26 Å
O ×4 at 0.2572 0.8689 0.0727; neighbours 1 S at 1.48 Å, 1 Hf at 2.10 Å
O ×4 at 0.3073 0.1823 0.0805; neighbours 1 S at 1.49 Å, 1 Hf at 2.15 Å, 1 Na at 2.47 Å
O ×4 at 0.4240 0.9595 0.0787; neighbours 1 Si at 1.63 Å, 1 Hf at 2.01 Å, 1 Na at 2.27 Å
O ×4 at 0.4297 0.0940 0.2580; neighbours 1 Si at 1.60 Å, 1 Y at 2.13 Å, 1 Na at 2.34 Å
O ×4 at 0.3388 0.7838 0.2622; neighbours 1 S at 1.46 Å, 1 Y at 2.26 Å, 1 Na at 3.04 Å
O ×4 at 0.2231 0.1030 0.2585; neighbours 1 S at 1.45 Å, 1 Y at 2.28 Å
Volume 272.8 Å³ per formula unit, formation energy -47.66 eV per formula unit

Na10Y4Hf4Si7S5O48
Space group P1 (No. 1), 234 atoms in the conventional cell
Cell: a = 9.081 Å, b = 15.768 Å, c = 22.943 Å, α = 88.46 °, β = 89.89 °, γ = 89.84 °
Na: neighbours 4 to 8 O at 2.21–3.05 Å
Y: neighbours 6 to 7 O at 2.11–3.13 Å
Hf: neighbours 6 O at 1.93–2.37 Å
Si: neighbours 4 O at 1.59–1.69 Å
S: neighbours 4 O at 1.44–1.50 Å
O: neighbours 0 to 1 S at 1.44–1.50 Å, 0 to 1 Y at 2.11–3.13 Å, 0 to 3 Na at 2.21–3.05 Å, 0 to 1 Si at 1.59–1.69 Å, 0 to 1 Hf at 1.93–2.37 Å
Volume 1094.7 Å³ per formula unit, formation energy -219.45 eV per formula unit

Na3YHfSi2SO12
Space group P1 (No. 1), 40 atoms in the conventional cell
Cell: a = 9.092 Å, b = 9.112 Å, c = 9.174 Å, α = 90.75 °, β = 119.12 °, γ = 119.75 °
Na ×1 at 0.1749 0.8758 0.4058; neighbours 6 O at 2.26–2.79 Å
Na ×1 at 0.4718 0.2504 0.0859; neighbours 8 O at 2.30–2.97 Å
Na ×1 at 0.5197 0.7558 0.8964; neighbours 7 O at 2.28–2.98 Å
Na ×1 at 0.8815 0.0953 0.6284; neighbours 7 O at 2.41–2.96 Å
Na ×1 at 0.9532 0.4418 0.4084; neighbours 5 O at 2.37–2.73 Å
Na ×1 at 0.8620 0.7889 0.8369; neighbours 5 O at 2.33–2.48 Å
Y ×1 at 0.3110 0.3663 0.6562; neighbours 6 O at 2.17–2.39 Å
Y ×1 at 0.3124 0.8623 0.1527; neighbours 7 O at 2.12–3.09 Å
Hf ×1 at 0.7046 0.6663 0.3548; neighbours 6 O at 1.97–2.31 Å
Hf ×1 at 0.7069 0.1456 0.8651; neighbours 6 O at 1.98–2.35 Å
Si ×1 at 0.7961 0.5609 0.0488; neighbours 4 O at 1.60–1.65 Å
Si ×1 at 0.2044 0.9660 0.7413; neighbours 4 O at 1.60–1.65 Å
Si ×1 at 0.7714 0.0552 0.2437; neighbours 4 O at 1.60–1.67 Å
Si ×1 at 0.4923 0.7555 0.5516; neighbours 4 O at 1.58–1.66 Å
S ×1 at 0.5516 0.2730 0.4816; neighbours 4 O at 1.46–1.48 Å
S ×1 at 0.2053 0.4398 0.9761; neighbours 4 O at 1.44–1.48 Å
O ×1 at 0.6154 0.5681 0.8912; neighbours 1 Si at 1.61 Å, 1 Y at 2.17 Å, 2 Na at 2.28–2.44 Å
O ×1 at 0.2314 0.1545 0.7732; neighbours 1 Si at 1.61 Å, 1 Y at 2.20 Å, 2 Na at 2.39–2.52 Å
O ×1 at 0.4663 0.3260 0.5531; neighbours 1 S at 1.46 Å, 1 Y at 2.20 Å
O ×1 at 0.6100 0.0973 0.2175; neighbours 1 Si at 1.60 Å, 1 Y at 2.22 Å, 2 Na at 2.30–2.73 Å
O ×1 at 0.3967 0.8293 0.4039; neighbours 1 Si at 1.58 Å, 1 Y at 2.12 Å, 1 Na at 2.26 Å
O ×1 at 0.1986 0.5808 0.0394; neighbours 1 S at 1.44 Å, 1 Y at 2.23 Å
O ×1 at 0.3854 0.4483 0.1201; neighbours 1 S at 1.48 Å, 1 Hf at 2.26 Å, 1 Na at 2.37 Å
O ×1 at 0.6741 0.8424 0.2366; neighbours 1 Si at 1.67 Å, 1 Hf at 2.01 Å, 1 Na at 2.63 Å, 1 Y at 3.09 Å
O ×1 at 0.6198 0.6984 0.5116; neighbours 1 Si at 1.66 Å, 1 Hf at 2.01 Å, 2 Na at 2.48–2.96 Å
O ×1 at 0.4023 0.9982 0.7463; neighbours 1 Si at 1.65 Å, 1 Hf at 2.00 Å, 2 Na at 2.57–2.98 Å
O ×1 at 0.6813 0.2259 0.6154; neighbours 1 S at 1.48 Å, 1 Hf at 2.35 Å, 1 Na at 2.59 Å
O ×1 at 0.7674 0.3732 0.9843; neighbours 1 Si at 1.65 Å, 1 Hf at 2.01 Å, 1 Na at 2.97 Å
O ×1 at 0.2170 0.4590 0.8226; neighbours 1 S at 1.47 Å, 1 Y at 2.39 Å, 2 Na at 2.47–2.83 Å
O ×1 at 0.9850 0.1919 0.4310; neighbours 1 Si at 1.60 Å, 1 Y at 2.20 Å, 2 Na at 2.41–2.43 Å
O ×1 at 0.3238 0.5972 0.5749; neighbours 1 Si at 1.62 Å, 1 Y at 2.21 Å, 2 Na at 2.43–2.49 Å
O ×1 at 0.1768 0.8827 0.8856; neighbours 1 Si at 1.60 Å, 1 Y at 2.20 Å, 2 Na at 2.33–2.81 Å
O ×1 at 0.3793 0.1214 0.3165; neighbours 1 S at 1.46 Å, 1 Y at 2.41 Å, 2 Na at 2.56–2.72 Å
O ×1 at 0.0098 0.7412 0.1050; neighbours 1 Si at 1.60 Å, 1 Y at 2.19 Å, 2 Na at 2.33 Å
O ×1 at 0.7803 0.5584 0.2207; neighbours 1 Si at 1.65 Å, 1 Hf at 2.10 Å, 3 Na at 2.37–2.79 Å
O ×1 at 0.0027 0.8300 0.5395; neighbours 1 Si at 1.65 Å, 1 Hf at 1.97 Å, 1 Na at 2.32 Å
O ×1 at 0.6812 0.4238 0.4440; neighbours 1 S at 1.48 Å, 1 Hf at 2.31 Å, 2 Na at 2.58–2.78 Å
O ×1 at 0.7833 0.0645 0.0723; neighbours 1 Si at 1.63 Å, 1 Hf at 1.98 Å, 1 Na at 2.38 Å
O ×1 at 0.6749 0.9251 0.7399; neighbours 1 Si at 1.65 Å, 1 Hf at 2.12 Å, 3 Na at 2.42–2.51 Å
O ×1 at 0.0183 0.2632 0.9218; neighbours 1 S at 1.47 Å, 1 Hf at 2.23 Å, 1 Na at 2.42 Å
Volume 271.5 Å³ per formula unit, formation energy -57.43 eV per formula unit